Nb3Bi polymorphs (calculated, ±7 meV/atom)

A) Cmmm, 79.4 Å³ per formula unit, energy above the lowest 251 meV/atom; a = 3.519 Å, b = 5.070 Å, c = 8.903 Å
   Nb (0.000, 0.000, 0.738): 10 Nb at 2.76–3.52 Å, 4 Bi at 2.92–3.44 Å
   Nb (0.000, 0.500, 0.500): 14 Nb at 2.76–3.52 Å
   Bi (0.000, 0.500, 0.000): 8 Nb at 2.92–3.44 Å, 6 Bi at 3.09–3.52 Å

B) Pm-3n, 75.3 Å³ per formula unit, energy above the lowest 0 meV/atom; a = 5.320 Å
   Nb (0.000, 0.750, 0.500): 10 Nb at 2.66–3.26 Å, 4 Bi at 2.97 Å
   Bi (0.500, 0.500, 0.500): 12 Nb at 2.97 Å

* * *

Nb3Cl6O8 polymorphs (±3 kcal/mol)

1) P1, 359.7 Å³ per formula unit, energy above the lowest 0.0 kcal/mol; a = 7.675 Å, b = 9.851 Å, c = 10.293 Å, α = 103.5 °, β = 103.5 °, γ = 98.4 °
   Nb: 5 to 6 O at 1.70–2.35 Å, 0 to 2 Cl at 2.57–2.92 Å
   Cl: 0 to 1 Cl at 1.99 Å, 0 to 2 Nb at 2.57–2.92 Å, 0 to 1 O at 1.68–1.70 Å
   O: 0 to 3 Nb at 1.70–2.35 Å, 0 to 2 Cl at 1.68–1.70 Å

2) P1, 389.1 Å³ per formula unit, energy above the lowest 63.7 kcal/mol; a = 9.189 Å, b = 10.147 Å, c = 10.219 Å, α = 76.0 °, β = 64.6 °, γ = 65.0 °
   Nb: 5 O at 1.69–2.65 Å, 0 to 2 Cl at 2.30–2.82 Å
   Cl: 0 to 1 Cl at 1.99 Å, 0 to 1 Nb at 2.30–2.82 Å
   O: 0 to 3 Nb at 1.69–2.65 Å